Mixtures of solids and their lowest-energy products at 0 K (computed, from a machine-learned potential)

CsI + AsI3: no products of lower energy found
2 CrF3 + 3 Ba → 2 Cr + 3 BaF2   -322 ± 5 kcal/mol
3 ZnSe + 2 Sc → 3 Zn + Sc2Se3   -99 ± 7 kcal/mol

3 CsBr + 2 TbBr3 -> Cs3Tb2Br9
Formation energies (kJ/mol): CsBr -400.07; TbBr3 -781.76; Cs3Tb2Br9 -2927.43.
ΔE = 1×(-2927.43) − 3×(-400.07) − 2×(-781.76) ≈ -164 ± 10 kJ/mol

6 HCl + 2 La -> 3 H2 + 2 LaCl3
Formation energies (kJ/mol): HCl -119.6; La 0.0; H2 0.0; LaCl3 -1075.6.
ΔE = 3×(0.0) + 2×(-1075.6) − 6×(-119.6) − 2×(0.0) ≈ -1434 ± 70 kJ/mol

YCl3 + Tl: no products of lower energy found

AgCl + SnCl2: no products of lower energy found

OsO2 + ThO2: no products of lower energy found

InBr3 + OsBr4: no products of lower energy found

12 PtI4 + 16 Ga ⟶ 13 GaI3 + 3 Pt3Ga + 3 PtI3
Formation energies (eV): PtI4 -0.6332; Ga 0.0000; GaI3 -2.3300; Pt3Ga -1.8923; PtI3 -0.5420.
ΔE = 13×(-2.3300) + 3×(-1.8923) + 3×(-0.5420) − 12×(-0.6332) − 16×(0.0000) ≈ -29.99 ± 0.8 eV

Cs2Te + HgTe ⟶ Hg + 2 CsTe
Formation energies (eV): Cs2Te -3.675; HgTe -0.406; Hg 0.000; CsTe -2.177.
ΔE = 1×(0.000) + 2×(-2.177) − 1×(-3.675) − 1×(-0.406) ≈ -0.27 ± 0.19 eV

Sb2O5 + TiO2: no products of lower energy found

Cs2O + Eu2O3: no products of lower energy found